# Relaxed crystal structure (computed, from a machine-learned potential, ±0.03 eV per atom)

### MnV3P4O16
Space group P1 (No. 1), 24 atoms in the conventional cell
Cell: a = 4.781 Å, b = 5.737 Å, c = 9.810 Å, α = 89.95 °, β = 89.05 °, γ = 89.83 °
Mn ×1 at 0.9428 0.9987 0.7245; neighbours 6 O at 2.00–2.33 Å
V ×1 at 0.5449 0.0051 0.2277; neighbours 6 O at 1.91–2.09 Å
V ×1 at 0.4351 0.5004 0.7784; neighbours 6 O at 1.90–2.04 Å
V ×1 at 0.0425 0.5008 0.2652; neighbours 6 O at 1.93–2.08 Å
P ×1 at 0.8674 0.4993 0.5947; neighbours 4 O at 1.51–1.56 Å
P ×1 at 0.6165 0.5031 0.0867; neighbours 4 O at 1.50–1.57 Å
P ×1 at 0.4141 0.0002 0.9162; neighbours 4 O at 1.49–1.58 Å
P ×1 at 0.1089 0.9969 0.4036; neighbours 4 O at 1.49–1.59 Å
O ×1 at 0.8485 0.4961 0.4414; neighbours 1 P at 1.51 Å, 1 V at 1.95 Å
O ×1 at 0.7029 0.7021 0.6647; neighbours 1 P at 1.56 Å, 1 V at 2.04 Å, 1 Mn at 2.14 Å
O ×1 at 0.7036 0.2983 0.6665; neighbours 1 P at 1.56 Å, 1 V at 2.04 Å, 1 Mn at 2.14 Å
O ×1 at 0.7984 0.9942 0.3757; neighbours 1 P at 1.51 Å, 1 V at 1.91 Å
O ×1 at 0.7237 0.0007 0.9003; neighbours 1 P at 1.49 Å, 1 Mn at 2.00 Å
O ×1 at 0.7631 0.7101 0.1603; neighbours 1 P at 1.56 Å, 2 V at 2.08 Å
O ×1 at 0.7654 0.2970 0.1615; neighbours 1 P at 1.57 Å, 2 V at 2.05–2.08 Å
O ×1 at 0.6800 0.5019 0.9347; neighbours 1 P at 1.52 Å, 1 V at 1.94 Å
O ×1 at 0.3224 0.9936 0.0643; neighbours 1 P at 1.51 Å, 1 V at 1.94 Å
O ×1 at 0.2760 0.2144 0.8411; neighbours 1 P at 1.58 Å, 1 V at 1.91 Å, 1 Mn at 2.33 Å
O ×1 at 0.2776 0.7879 0.8388; neighbours 1 P at 1.58 Å, 1 V at 1.90 Å, 1 Mn at 2.31 Å
O ×1 at 0.3060 0.5004 0.1144; neighbours 1 P at 1.50 Å, 1 V at 1.93 Å
O ×1 at 0.1733 0.5011 0.6337; neighbours 1 P at 1.52 Å, 1 V at 1.91 Å
O ×1 at 0.2589 0.2041 0.3245; neighbours 1 P at 1.59 Å, 2 V at 2.01–2.08 Å
O ×1 at 0.2585 0.7884 0.3292; neighbours 1 P at 1.57 Å, 2 V at 2.05–2.09 Å
O ×1 at 0.1695 0.0052 0.5516; neighbours 1 P at 1.49 Å, 1 Mn at 2.00 Å
Volume 269.0 Å³ per formula unit, formation energy -60.06 eV per formula unit